XCu5 (P6/mmm), X = Ce, Pr, Nd, Sm, Eu, Gd, Tb, Dy, Ho and Yb (calculated, from a machine-learned potential, ±5 kJ/mol per atom)

| compound | a (Å) | c (Å) | volume per formula unit (Å³) | X–Cu distance (Å) | energy of formation (kJ/mol) |
| --- | --- | --- | --- | --- | --- |
| CeCu5 | 5.122 | 4.093 | 93.0 | 2.96 | -86 |
| PrCu5 | 5.104 | 4.083 | 92.1 | 2.95 | -89 |
| NdCu5 | 5.086 | 4.083 | 91.5 | 2.94 | -89 |
| SmCu5 | 5.062 | 4.075 | 90.4 | 2.92 | -95 |
| EuCu5 | 5.174 | 4.045 | 93.8 | 2.99 | -50 |
| GdCu5 | 5.038 | 4.070 | 89.5 | 2.91 | -93 |
| TbCu5 | 5.020 | 4.069 | 88.8 | 2.90 | -97 |
| DyCu5 | 5.006 | 4.073 | 88.4 | 2.89 | -101 |
| HoCu5 | 4.994 | 4.072 | 87.9 | 2.88 | -101 |
| YbCu5 | 5.039 | 4.053 | 89.1 | 2.91 | -66 |

* * *

GCuF4 (I4/mcm), G = Mg, Ca and Sr (±0.03 eV/atom)

| compound | a (Å) | c (Å) | G–F distance (Å) | energy of formation (eV/atom) |
| --- | --- | --- | --- | --- |
| MgCuF4 | 4.987 | 9.882 | 2.14 | -2.792 |
| CaCuF4 | 5.361 | 10.309 | 2.34 | -3.081 |
| SrCuF4 | 5.617 | 10.614 | 2.48 | -3.075 |

* * *

LDyZn2 (Fm-3m), L = Ce, Pr, Nd, Sm, Gd, Ho, Er and Lu (±0.05 eV per atom)

compound  a (Å)  L–Zn distance (Å)  formation energy from the elements (eV per formula unit)
CeDyZn2   7.230  3.13               -1.30
PrDyZn2   7.202  3.12               -1.39
NdDyZn2   7.183  3.11               -1.41
SmDyZn2   7.143  3.09               -1.44
GdDyZn2   7.120  3.08               -1.42
HoDyZn2   7.055  3.05               -1.51
ErDyZn2   7.045  3.05               -1.49
LuDyZn2   7.015  3.04               -1.42